# Crystal structures (computed, ±5 kJ/mol per atom)

### BaCdPb
Space group C2/m (No. 12), 12 atoms in the conventional cell
Cell: a = 12.072 Å, b = 5.167 Å, c = 8.359 Å, β = 133.19 °
Ba ×4 at 0.0457 0.5000 0.7988; neighbours 6 Cd at 3.53–3.80 Å, 6 Pb at 3.54–3.81 Å, 6 Ba at 4.20–5.17 Å
Cd ×4 at 0.1552 0.0000 0.5941; neighbours 1 Cd at 2.91 Å, 3 Pb at 3.02–3.16 Å, 6 Ba at 3.53–3.80 Å
Pb ×4 at 0.3332 0.5000 0.7719; neighbours 3 Cd at 3.02–3.16 Å, 1 Pb at 3.12 Å, 6 Ba at 3.54–3.81 Å
Volume 95.0 Å³ per formula unit, formation energy -166 kJ/mol

---

### MgCr4O9
Space group P4/n (No. 85), 28 atoms in the conventional cell, origin choice 2
Cell: a = 8.195 Å, c = 4.613 Å
Mg ×2 at 0.2500 0.2500 0.1609; neighbours 8 O at 2.18–2.34 Å
Cr ×8 at 0.5368 0.3433 0.6268; neighbours 5 O at 1.64–2.00 Å
O ×2 at 0.7500 0.2500 0.5000; neighbours 4 Cr at 2.00 Å
O ×8 at 0.6809 0.9818 0.0333; neighbours 1 Cr at 1.64 Å, 1 Mg at 2.18 Å
O ×8 at 0.0452 0.3542 0.4636; neighbours 3 Cr at 1.91–1.93 Å, 1 Mg at 2.34 Å
Volume 154.9 Å³ per formula unit, formation energy -2643 kJ/mol
Same arrangement of atoms: CaTi4O9, CaV4O9, CaCr4O9, MgTi4O9